# Relaxed crystal structures (computed, machine-learned potential, ±0.05 eV/atom)

### Mn2Cr3FeO8
Space group R-3m (No. 166), 42 atoms in the conventional cell
Cell: a = 5.963 Å, c = 14.628 Å
Mn ×6 at 0.0000 0.0000 0.6247
Cr ×9 at 0.0000 0.5000 0.5000
Fe ×3 at 0.3333 0.6667 0.6667
O ×6 at 0.6667 0.3333 0.5695
O ×18 at 0.3680 0.1840 0.4223
Volume 150.1 Å³ per formula unit, formation energy -2.216 eV/atom
Same arrangement of atoms: Cu2Cr3TaS8, Mg2In3VS8, Zn2Cr3FeO8, Mg2In3MoS8

### MnCr2Fe3P6O24
Space group P1 (No. 1), 36 atoms in the conventional cell
Cell: a = 8.196 Å, b = 8.249 Å, c = 8.292 Å, α = 61.64 °, β = 62.23 °, γ = 62.13 °
Mn ×1 at 0.1411 0.1461 0.1445
Cr ×1 at 0.0010 0.9985 0.9986
Cr ×1 at 0.5002 0.5000 0.5008
Fe ×1 at 0.8530 0.8555 0.8536
Fe ×1 at 0.6488 0.6451 0.6450
Fe ×1 at 0.3536 0.3536 0.3541
P ×1 at 0.4509 0.0474 0.7471
P ×1 at 0.0515 0.7512 0.4506
P ×1 at 0.7517 0.4518 0.0516
P ×1 at 0.2513 0.5474 0.9516
P ×1 at 0.9479 0.2500 0.5515
P ×1 at 0.5458 0.9532 0.2490
O ×1 at 0.6804 0.4945 0.8937
O ×1 at 0.5030 0.8932 0.6675
O ×1 at 0.0948 0.7516 0.9395
O ×1 at 0.8962 0.6793 0.4852
O ×1 at 0.1778 0.3884 0.9972
O ×1 at 0.4024 0.5640 0.7466
O ×1 at 0.9355 0.0953 0.7575
O ×1 at 0.7425 0.4065 0.5686
O ×1 at 0.6029 0.0029 0.8288
O ×1 at 0.5594 0.7475 0.4036
O ×1 at 0.2455 0.0581 0.8948
O ×1 at 0.0064 0.8200 0.6095
O ×1 at 0.9827 0.1748 0.4029
O ×1 at 0.7509 0.9388 0.0958
O ×1 at 0.4387 0.2536 0.5940
O ×1 at 0.3876 0.9992 0.1740
O ×1 at 0.2563 0.5968 0.4348
O ×1 at 0.0672 0.9101 0.2452
O ×1 at 0.5977 0.4354 0.2547
O ×1 at 0.8278 0.6060 0.0099
O ×1 at 0.1051 0.3258 0.5059
O ×1 at 0.9095 0.2461 0.0643
O ×1 at 0.5038 0.1075 0.3235
O ×1 at 0.3292 0.5049 0.1045
Volume 414.1 Å³ per formula unit, formation energy -2.274 eV/atom

### Mn2CrFe3P6O24
Space group P1 (No. 1), 36 atoms in the conventional cell
Cell: a = 8.305 Å, b = 8.326 Å, c = 8.469 Å, α = 118.99 °, β = 91.07 °, γ = 118.78 °
Mn ×1 at 0.9980 0.0025 0.0053
Mn ×1 at 0.4994 0.0020 0.5013
Cr ×1 at 0.1431 0.7152 0.8579
Fe ×1 at 0.8583 0.2903 0.1467
Fe ×1 at 0.6433 0.7029 0.3474
Fe ×1 at 0.3566 0.2957 0.6478
P ×1 at 0.9508 0.2115 0.4653
P ×1 at 0.5379 0.7960 0.7466
P ×1 at 0.2509 0.4989 0.0419
P ×1 at 0.7526 0.5041 0.9554
P ×1 at 0.4578 0.1966 0.2473
P ×1 at 0.0518 0.7878 0.5400
O ×1 at 0.8904 0.8143 0.5021
O ×1 at 0.6940 0.6323 0.1128
O ×1 at 0.9356 0.1690 0.2664
O ×1 at 0.4933 0.4180 0.3098
O ×1 at 0.9976 0.4368 0.6225
O ×1 at 0.7457 0.0396 0.4537
O ×1 at 0.7368 0.9697 0.9015
O ×1 at 0.5378 0.8337 0.5830
O ×1 at 0.8258 0.3952 0.0042
O ×1 at 0.4119 0.6870 0.2362
O ×1 at 0.9120 0.6786 0.9277
O ×1 at 0.6126 0.1682 0.1784
O ×1 at 0.3785 0.8181 0.8214
O ×1 at 0.0914 0.3199 0.0600
O ×1 at 0.5887 0.3199 0.7622
O ×1 at 0.1800 0.6168 0.9949
O ×1 at 0.4509 0.1639 0.4151
O ×1 at 0.2550 0.0169 0.0918
O ×1 at 0.2544 0.9657 0.5548
O ×1 at 0.0133 0.5680 0.3888
O ×1 at 0.4956 0.5697 0.6700
O ×1 at 0.0746 0.8322 0.7427
O ×1 at 0.3213 0.3888 0.8889
O ×1 at 0.1021 0.1741 0.5082
Volume 424.0 Å³ per formula unit, formation energy -2.256 eV/atom

### Cr2Fe9N8
Space group C2/m (No. 12), 38 atoms in the conventional cell
Cell: a = 14.350 Å, b = 4.086 Å, c = 6.404 Å, β = 106.54 °
Cr ×4 at 0.2236 0.0000 0.1662
Fe ×2 at 0.5000 0.0000 0.5000
Fe ×4 at 0.0390 0.0000 0.2330
Fe ×4 at 0.3183 0.0000 0.5922
Fe ×4 at 0.3994 0.0000 0.0244
Fe ×4 at 0.3575 0.5000 0.3082
N ×4 at 0.0994 0.0000 0.9545
N ×4 at 0.1794 0.0000 0.4185
N ×4 at 0.3615 0.0000 0.3070
N ×4 at 0.0436 0.5000 0.2341
Volume 180.0 Å³ per formula unit, formation energy 0.050 eV/atom

### CrFe2N3
Space group Cmc2_1 (No. 36), 24 atoms in the conventional cell
Cell: a = 9.360 Å, b = 5.419 Å, c = 5.176 Å
Cr ×4 at 0.5000 0.8350 0.5201
Fe ×8 at 0.6633 0.3303 0.5016
N ×8 at 0.6624 0.3291 0.1245
N ×4 at 0.5000 0.8450 0.1558
Volume 65.6 Å³ per formula unit, formation energy -0.027 eV/atom

### CrFeN2
Space group P6_3/mmc (No. 194), 8 atoms in the conventional cell
Cell: a = 2.787 Å, c = 10.238 Å
Cr ×2 at 0.6667 0.3333 0.2500
Fe ×2 at 0.0000 0.0000 0.0000
N ×4 at 0.6667 0.3333 0.8683
Volume 34.4 Å³ per formula unit, formation energy -0.118 eV/atom
Same arrangement of atoms: MgMoN2

### Cr8Fe3N8
Space group C2/m (No. 12), 38 atoms in the conventional cell
Cell: a = 15.883 Å, b = 4.033 Å, c = 5.968 Å, β = 105.44 °
Cr ×4 at 0.0327 0.0000 0.2416
Cr ×4 at 0.3431 0.0000 0.5098
Cr ×4 at 0.4048 0.0000 0.0310
Cr ×4 at 0.2923 0.5000 0.1800
Fe ×2 at 0.5000 0.0000 0.5000
Fe ×4 at 0.1889 0.0000 0.2374
N ×4 at 0.0936 0.0000 0.9640
N ×4 at 0.1428 0.0000 0.4898
N ×4 at 0.2969 0.0000 0.1609
N ×4 at 0.0349 0.5000 0.2314
Volume 184.3 Å³ per formula unit, formation energy -0.213 eV/atom

### CrFe2N3
Space group C2/c (No. 15), 48 atoms in the conventional cell
Cell: a = 5.386 Å, b = 9.138 Å, c = 9.541 Å, β = 96.61 °
Cr ×8 at 0.2860 0.0327 0.1636
Fe ×8 at 0.2843 0.8116 0.3234
Fe ×8 at 0.8587 0.1229 0.0563
N ×4 at 0.5000 0.1730 0.2500
N ×8 at 0.3565 0.8324 0.1220
N ×8 at 0.1883 0.9069 0.4857
N ×4 at 0.5000 0.5422 0.2500
Volume 58.3 Å³ per formula unit, formation energy 0.129 eV/atom